# Relaxed crystal structure (calculated, ±6 kJ/mol per atom)

### UH6Br2O5
Space group P2_1/c (No. 14), 56 atoms in the conventional cell
Cell: a = 9.777 Å, b = 6.361 Å, c = 12.907 Å, β = 92.81 °
U ×4 at 0.7502 0.5896 0.4224
H ×4 at 0.5333 0.2516 0.4657
H ×4 at 0.5994 0.1794 0.3651
H ×4 at 0.9550 0.7707 0.5853
H ×4 at 0.8142 0.8757 0.6086
H ×4 at 0.7642 0.5013 0.6583
H ×4 at 0.6959 0.2988 0.6142
Br ×4 at 0.8753 0.9174 0.3128
Br ×4 at 0.6433 0.5024 0.2128
O ×4 at 0.6168 0.2602 0.4278
O ×4 at 0.8978 0.4336 0.4086
O ×4 at 0.6020 0.7426 0.4441
O ×4 at 0.8625 0.7960 0.5574
O ×4 at 0.7183 0.4423 0.5961
Volume 200.4 Å³ per formula unit, formation energy -2135 kJ/mol

# Relaxed crystal structures (±0.05 eV per atom)

Y2Si2O7
Space group P2_1/c (No. 14), 22 atoms in the conventional cell
Cell: a = 4.681 Å, b = 10.816 Å, c = 5.570 Å, β = 96.03 °
Y ×4 at 0.8887 0.6507 0.5935
Si ×4 at 0.3602 0.8881 0.6441
O ×4 at 0.2066 0.9488 0.8666
O ×4 at 0.1229 0.6823 0.9608
O ×2 at 0.5000 0.0000 0.5000
O ×4 at 0.6187 0.7020 0.2520
Volume 140.2 Å³ per formula unit, formation energy -40.14 eV per formula unit

RhI2
Space group P4_2/mnm (No. 136), 6 atoms in the conventional cell
Cell: a = 6.291 Å, c = 4.136 Å
Rh ×2 at 0.0000 0.0000 0.0000
I ×4 at 0.3044 0.3044 0.0000
Volume 81.9 Å³ per formula unit, formation energy -0.41 eV per formula unit

Ba4Cu6PrYO14
Space group Pmmm (No. 47), 26 atoms in the conventional cell
Cell: a = 3.822 Å, b = 3.878 Å, c = 23.291 Å
Ba ×2 at 0.0000 0.5000 0.3429
Ba ×2 at 0.0000 0.5000 0.8391
Pr ×1 at 0.0000 0.5000 0.0000
Y ×1 at 0.0000 0.5000 0.5000
Cu ×2 at 0.5000 0.0000 0.4282
Cu ×2 at 0.5000 0.0000 0.9241
Cu ×2 at 0.5000 0.0000 0.2514
O ×2 at 0.0000 0.0000 0.4394
O ×2 at 0.0000 0.0000 0.9360
O ×2 at 0.5000 0.5000 0.4392
O ×2 at 0.5000 0.5000 0.9359
O ×2 at 0.5000 0.0000 0.3304
O ×2 at 0.5000 0.0000 0.8281
O ×2 at 0.5000 0.5000 0.2512
Volume 345.2 Å³ per formula unit, formation energy -54.44 eV per formula unit

Dy8Ni18P11
Space group P-6m2 (No. 187), 74 atoms in the conventional cell
Cell: a = 17.966 Å, c = 3.777 Å
Dy ×3 at 0.4754 0.5246 0.5000
Dy ×3 at 0.2605 0.7395 0.5000
Dy ×3 at 0.7803 0.2197 0.0000
Dy ×6 at 0.0014 0.2171 0.0000
Dy ×1 at 0.0000 0.0000 0.0000
Ni ×3 at 0.7110 0.2890 0.5000
Ni ×6 at 0.0763 0.3692 0.5000
Ni ×6 at 0.3990 0.0278 0.0000
Ni ×3 at 0.1849 0.8151 0.0000
Ni ×3 at 0.4049 0.5951 0.0000
Ni ×3 at 0.0724 0.9276 0.5000
Ni ×6 at 0.4977 0.1298 0.5000
Ni ×3 at 0.6140 0.3860 0.0000
Ni ×3 at 0.8562 0.1438 0.5000
P ×1 at 0.3333 0.6667 0.0000
P ×3 at 0.1435 0.8565 0.5000
P ×6 at 0.1204 0.4529 0.0000
P ×3 at 0.5447 0.4553 0.0000
P ×6 at 0.3561 0.0713 0.5000
P ×3 at 0.9284 0.0716 0.5000
Volume 528.0 Å³ per formula unit, formation energy -38.57 eV per formula unit